# Crystal structures (computed, from a machine-learned potential, ±0.05 eV/atom)

Lu2AgZn
Space group Fm-3m (No. 225), 16 atoms in the conventional cell
Cell: a = 7.012 Å
Lu ×8 at 0.2500 0.2500 0.2500
Zn ×4 at 0.0000 0.0000 0.0000
Ag ×4 at 0.0000 0.5000 0.0000
Volume 86.2 Å³ per formula unit, formation energy -0.313 eV/atom
Same arrangement of atoms: LiDy2Pt, Sc2NiGa, MgAc2Tl, LiZnHg2

---

MgAg3
Space group I4/mmm (No. 139), 8 atoms in the conventional cell
Cell: a = 4.083 Å, c = 8.181 Å
Mg ×2 at 0.0000 0.0000 0.0000
Ag ×2 at 0.0000 0.0000 0.5000
Ag ×4 at 0.5000 0.0000 0.7500
Volume 68.2 Å³ per formula unit, formation energy -0.135 eV/atom
Same arrangement of atoms: AuAl3, KSm3, BaEu3, MgIn3

---

MgAg2
Space group C2/c (No. 15), 12 atoms in the conventional cell
Cell: a = 8.549 Å, b = 5.064 Å, c = 5.870 Å, β = 125.22 °
Mg ×4 at 0.5000 0.3918 0.2500
Ag ×8 at 0.3316 0.9027 0.2451
Volume 51.9 Å³ per formula unit, formation energy -0.141 eV/atom

---

Mg5Ag
Space group Cm (No. 8), 12 atoms in the conventional cell
Cell: a = 11.248 Å, b = 3.199 Å, c = 7.245 Å, β = 105.70 °
Mg ×2 at 0.4952 0.5000 0.0304
Mg ×2 at 0.2147 0.5000 0.9400
Mg ×2 at 0.3393 0.0000 0.6779
Mg ×2 at 0.0435 0.0000 0.5736
Mg ×2 at 0.1881 0.5000 0.3381
Ag ×2 at 0.3860 0.0000 0.2733
Volume 125.5 Å³ per formula unit, formation energy -0.040 eV/atom